## Relaxed crystal structures (calculated, from a machine-learned potential, ±0.03 eV per atom)

### Sr4CuO2
Space group P1 (No. 1), 14 atoms in the conventional cell
Cell: a = 6.890 Å, b = 6.914 Å, c = 9.854 Å, α = 106.14 °, β = 107.31 °, γ = 95.22 °
Sr ×1 at 0.3429 0.6698 0.2670
Sr ×1 at 0.8434 0.5776 0.1827
Sr ×1 at 0.8510 0.6961 0.6603
Sr ×1 at 0.3340 0.1037 0.1238
Sr ×1 at 0.9863 0.1609 0.3302
Sr ×1 at 0.9631 0.2234 0.8744
Sr ×1 at 0.3964 0.0746 0.7130
Sr ×1 at 0.4118 0.6803 0.8425
Cu ×1 at 0.8729 0.8695 0.9969
Cu ×1 at 0.1923 0.6090 0.5125
O ×1 at 0.6951 0.9149 0.8250
O ×1 at 0.1926 0.9583 0.8479
O ×1 at 0.0778 0.8667 0.1731
O ×1 at 0.0905 0.3451 0.1509
Volume 211.3 Å³ per formula unit, formation energy -9.90 eV per formula unit

---

### SrCu2O3
Space group Cmmm (No. 65), 12 atoms in the conventional cell
Cell: a = 3.912 Å, b = 11.529 Å, c = 3.472 Å
Sr ×2 at 0.0000 0.0000 0.5000
Cu ×4 at 0.5000 0.8343 0.0000
O ×2 at 0.0000 0.5000 0.0000
O ×4 at 0.0000 0.8301 0.0000
Volume 78.3 Å³ per formula unit, formation energy -9.51 eV per formula unit

---

### Sr2CuO3
Space group Cmcm (No. 63), 24 atoms in the conventional cell
Cell: a = 5.416 Å, b = 13.134 Å, c = 5.523 Å
Sr ×4 at 0.5000 0.6362 0.2500
Sr ×4 at 0.0000 0.6132 0.7500
Cu ×4 at 0.5000 0.7641 0.7500
O ×8 at 0.7500 0.7500 0.0000
O ×4 at 0.5000 0.9311 0.7500
Volume 98.2 Å³ per formula unit, formation energy -12.38 eV per formula unit

---

### Sr2Cu2O5
Space group Ima2 (No. 46), 36 atoms in the conventional cell
Cell: a = 16.465 Å, b = 5.290 Å, c = 5.348 Å
Sr ×8 at 0.6090 0.5030 0.9910
Cu ×4 at 0.0000 0.0000 0.9934
Cu ×4 at 0.7500 0.4259 0.5259
O ×8 at 0.5004 0.7506 0.2449
O ×8 at 0.6420 0.4977 0.4880
O ×4 at 0.7500 0.4093 0.8688
Volume 116.5 Å³ per formula unit, formation energy -15.27 eV per formula unit